Relaxed crystal structure (calculated, from a machine-learned potential, ±3 kJ/mol per atom)

### KAg3Se2
Space group C2/m (No. 12), 24 atoms in the conventional cell
Cell: a = 16.455 Å, b = 4.321 Å, c = 8.711 Å, β = 115.53 °
K ×4 at 0.1360 0.0000 0.5511; neighbours 7 Se at 3.33–3.62 Å
Ag ×4 at 0.0554 0.0000 0.9003; neighbours 3 Se at 2.65–2.73 Å
Ag ×4 at 0.1873 0.5000 0.9419; neighbours 4 Se at 2.62–3.08 Å
Ag ×4 at 0.0926 0.5000 0.1494; neighbours 3 Se at 2.58–2.73 Å
Se ×4 at 0.4849 0.0000 0.2939; neighbours 4 Ag at 2.58–2.69 Å, 4 K at 3.33–3.57 Å
Se ×4 at 0.2036 0.0000 0.2064; neighbours 6 Ag at 2.62–3.08 Å, 3 K at 3.36–3.62 Å
Volume 139.7 Å³ per formula unit, formation energy -292 kJ/mol

Relaxed crystal structures (±0.05 eV/atom)

Sr2Ca6Mn7TiO24
Space group P1 (No. 1), 40 atoms in the conventional cell
Cell: a = 7.489 Å, b = 7.496 Å, c = 7.502 Å, α = 90.02 °, β = 90.05 °, γ = 90.07 °
Sr ×1 at 0.2506 0.2595 0.7605; neighbours 12 O at 2.42–3.07 Å
Sr ×1 at 0.7482 0.2378 0.7407; neighbours 12 O at 2.44–3.07 Å
Ca ×1 at 0.2538 0.2626 0.2622; neighbours 12 O at 2.32–3.02 Å
Ca ×1 at 0.2513 0.7708 0.2619; neighbours 12 O at 2.35–3.14 Å
Ca ×1 at 0.2491 0.7621 0.7712; neighbours 12 O at 2.35–3.14 Å
Ca ×1 at 0.7512 0.2359 0.2332; neighbours 12 O at 2.33–3.02 Å
Ca ×1 at 0.7499 0.7310 0.2369; neighbours 12 O at 2.34–3.14 Å
Ca ×1 at 0.7466 0.7398 0.7316; neighbours 12 O at 2.34–3.14 Å
Ti ×1 at 0.0002 0.5019 0.4967; neighbours 6 O at 1.92–1.95 Å
Mn ×1 at 0.9997 0.9972 0.0027; neighbours 6 O at 1.89–1.91 Å
Mn ×1 at 1.0000 0.9988 0.4970; neighbours 6 O at 1.85–1.95 Å
Mn ×1 at 0.9995 0.5015 0.0014; neighbours 6 O at 1.86–1.91 Å
Mn ×1 at 0.5002 0.9972 0.0031; neighbours 6 O at 1.89–1.92 Å
Mn ×1 at 0.4998 0.9986 0.4973; neighbours 6 O at 1.89–1.94 Å
Mn ×1 at 0.4999 0.5017 0.0021; neighbours 6 O at 1.89–1.93 Å
Mn ×1 at 0.5001 0.5026 0.4966; neighbours 6 O at 1.86–1.93 Å
O ×1 at 0.2500 0.0137 0.9693; neighbours 2 Mn at 1.89 Å, 3 Ca at 2.40–2.88 Å, 1 Sr at 2.42 Å
O ×1 at 0.2504 0.9627 0.5311; neighbours 2 Mn at 1.90 Å, 3 Ca at 2.35–3.02 Å, 1 Sr at 2.81 Å
O ×1 at 0.2505 0.4719 0.0347; neighbours 2 Mn at 1.90 Å, 3 Ca at 2.32–2.94 Å, 1 Sr at 2.60 Å
O ×1 at 0.2541 0.5242 0.4603; neighbours 1 Mn at 1.87 Å, 1 Ti at 1.93 Å, 3 Ca at 2.37–2.94 Å, 1 Sr at 3.00 Å
O ×1 at 0.7497 0.9748 0.0417; neighbours 2 Mn at 1.90 Å, 3 Ca at 2.34–2.92 Å, 1 Sr at 3.00 Å
O ×1 at 0.7495 0.0307 0.4666; neighbours 2 Mn at 1.90 Å, 3 Ca at 2.33–2.95 Å, 1 Sr at 2.58 Å
O ×1 at 0.7496 0.5360 0.9672; neighbours 2 Mn at 1.91 Å, 3 Ca at 2.34–3.01 Å, 1 Sr at 2.81 Å
O ×1 at 0.7461 0.4865 0.5297; neighbours 1 Mn at 1.86 Å, 1 Ti at 1.92 Å, 3 Ca at 2.43–2.91 Å, 1 Sr at 2.45 Å
O ×1 at 0.9737 0.2487 0.9747; neighbours 2 Mn at 1.91 Å, 2 Sr at 2.44–2.63 Å, 2 Ca at 2.56–3.01 Å
O ×1 at 0.0243 0.2472 0.5228; neighbours 1 Mn at 1.88 Å, 1 Ti at 1.93 Å, 2 Sr at 2.46–2.64 Å, 2 Ca at 2.61–2.98 Å
O ×1 at 0.0289 0.7494 0.0408; neighbours 2 Mn at 1.89 Å, 4 Ca at 2.35–3.14 Å
O ×1 at 0.9724 0.7552 0.4636; neighbours 1 Mn at 1.85 Å, 1 Ti at 1.93 Å, 4 Ca at 2.39–3.10 Å
O ×1 at 0.5258 0.2490 0.9774; neighbours 2 Mn at 1.91 Å, 2 Sr at 2.44–2.63 Å, 2 Ca at 2.56–2.95 Å
O ×1 at 0.4718 0.2505 0.5229; neighbours 2 Mn at 1.91 Å, 2 Sr at 2.44–2.64 Å, 2 Ca at 2.55–3.02 Å
O ×1 at 0.4710 0.7489 0.0389; neighbours 2 Mn at 1.89 Å, 4 Ca at 2.35–3.10 Å
O ×1 at 0.5317 0.7515 0.4619; neighbours 2 Mn at 1.89 Å, 4 Ca at 2.36–3.14 Å
O ×1 at 0.0383 0.0350 0.2509; neighbours 2 Mn at 1.89–1.91 Å, 4 Ca at 2.35–3.14 Å
O ×1 at 0.9682 0.9623 0.7519; neighbours 2 Mn at 1.91–1.95 Å, 2 Ca at 2.36–2.59 Å, 2 Sr at 2.64–3.07 Å
O ×1 at 0.9640 0.4695 0.2447; neighbours 1 Mn at 1.86 Å, 1 Ti at 1.92 Å, 4 Ca at 2.37–3.12 Å
O ×1 at 0.0300 0.5332 0.7531; neighbours 1 Mn at 1.89 Å, 1 Ti at 1.95 Å, 2 Ca at 2.38–2.63 Å, 2 Sr at 2.64–3.06 Å
O ×1 at 0.4620 0.0317 0.2510; neighbours 2 Mn at 1.89 Å, 4 Ca at 2.33–3.12 Å
O ×1 at 0.5304 0.9646 0.7517; neighbours 2 Mn at 1.92–1.94 Å, 2 Ca at 2.34–2.60 Å, 2 Sr at 2.62–3.05 Å
O ×1 at 0.5405 0.4674 0.2487; neighbours 2 Mn at 1.89 Å, 4 Ca at 2.35–3.14 Å
O ×1 at 0.4670 0.5362 0.7493; neighbours 2 Mn at 1.93 Å, 2 Ca at 2.36–2.59 Å, 2 Sr at 2.63–3.07 Å
Volume 421.2 Å³ per formula unit, formation energy -2.644 eV/atom

---

Sr2NiLa2CrO8
Space group Amm2 (No. 38), 28 atoms in the conventional cell
Cell: a = 5.406 Å, b = 5.377 Å, c = 12.549 Å
Sr ×2 at 0.0000 0.5000 0.6446; neighbours 9 O at 2.46–2.72 Å
Sr ×2 at 0.5000 0.5000 0.8561; neighbours 9 O at 2.39–2.72 Å
La ×2 at 0.5000 0.0000 0.6387; neighbours 9 O at 2.34–2.73 Å
La ×2 at 0.0000 0.0000 0.8617; neighbours 9 O at 2.41–2.74 Å
Cr ×2 at 0.0000 0.5000 0.9983; neighbours 6 O at 1.85–2.14 Å
Ni ×2 at 0.5000 0.5000 0.5013; neighbours 6 O at 1.97–2.21 Å
O ×8 at 0.7593 0.7432 0.9997; neighbours 1 Cr at 1.85 Å, 1 Ni at 1.97 Å, 2 La at 2.57–2.59 Å, 2 Sr at 2.63 Å
O ×2 at 0.5000 0.0000 0.8249; neighbours 1 Ni at 2.21 Å, 3 La at 2.34–2.74 Å, 2 Sr at 2.72 Å
O ×2 at 0.0000 0.5000 0.8408; neighbours 1 Cr at 1.98 Å, 3 Sr at 2.46–2.71 Å, 2 La at 2.70 Å
O ×2 at 0.0000 0.0000 0.6692; neighbours 1 Cr at 2.14 Å, 3 La at 2.41–2.73 Å, 2 Sr at 2.71 Å
O ×2 at 0.5000 0.5000 0.6659; neighbours 1 Ni at 2.06 Å, 3 Sr at 2.39–2.72 Å, 2 La at 2.71 Å
Volume 182.4 Å³ per formula unit, formation energy -2.927 eV/atom

---

Li3Mo3P3O17
Space group P-1 (No. 2), 104 atoms in the conventional cell
Cell: a = 8.217 Å, b = 11.886 Å, c = 12.642 Å, α = 89.65 °, β = 89.69 °, γ = 82.90 °
Li ×2 at 0.3485 0.8600 0.6228; neighbours 5 O at 2.01–2.09 Å
Li ×2 at 0.2267 0.3073 0.5660; neighbours 4 O at 1.91–2.15 Å
Li ×2 at 0.6441 0.7931 0.2540; neighbours 4 O at 1.95–2.16 Å
Li ×2 at 0.8623 0.2063 0.7559; neighbours 4 O at 1.93–2.18 Å
Li ×2 at 0.2816 0.6958 0.0651; neighbours 4 O at 1.90–2.15 Å
Li ×2 at 0.8558 0.8636 0.8703; neighbours 5 O at 1.95–2.17 Å
Mo ×2 at 0.8510 0.6070 0.8723; neighbours 6 O at 1.71–2.09 Å
Mo ×2 at 0.8159 0.4790 0.6187; neighbours 6 O at 1.68–2.28 Å
Mo ×2 at 0.6548 0.4004 0.3696; neighbours 6 O at 1.71–2.07 Å
Mo ×2 at 0.2595 0.0132 0.3858; neighbours 6 O at 1.68–2.19 Å
Mo ×2 at 0.2437 0.9847 0.8852; neighbours 6 O at 1.68–2.17 Å
Mo ×2 at 0.3224 0.4762 0.8816; neighbours 6 O at 1.67–2.32 Å
P ×2 at 0.0592 0.2730 0.3532; neighbours 4 O at 1.50–1.56 Å
P ×2 at 0.5590 0.2717 0.1574; neighbours 4 O at 1.50–1.56 Å
P ×2 at 0.1428 0.0544 0.6378; neighbours 4 O at 1.50–1.57 Å
P ×2 at 0.1005 0.2640 0.9063; neighbours 4 O at 1.49–1.56 Å
P ×2 at 0.5948 0.2686 0.5965; neighbours 4 O at 1.49–1.56 Å
P ×2 at 0.3579 0.9451 0.1384; neighbours 4 O at 1.50–1.57 Å
O ×2 at 0.4524 0.4520 0.3551; neighbours 2 Mo at 1.71–2.28 Å
O ×2 at 0.1721 0.3512 0.4079; neighbours 1 P at 1.56 Å, 1 Mo at 2.06 Å, 1 Li at 2.10 Å
O ×2 at 0.5696 0.6838 0.3615; neighbours 1 P at 1.49 Å, 2 Li at 1.93–2.02 Å
O ×2 at 0.8678 0.7401 0.9733; neighbours 1 P at 1.54 Å, 1 Li at 1.95 Å, 1 Mo at 2.06 Å
O ×2 at 0.9513 0.4487 0.1031; neighbours 2 Mo at 1.71–2.32 Å
O ×2 at 0.9278 0.0759 0.0927; neighbours 1 Mo at 1.68 Å, 1 Li at 2.06 Å
O ×2 at 0.2709 0.0257 0.2249; neighbours 1 P at 1.57 Å, 1 Li at 1.98 Å, 1 Mo at 2.04 Å
O ×2 at 0.7949 0.8320 0.3626; neighbours 1 P at 1.50 Å, 2 Li at 1.91–1.95 Å
O ×2 at 0.8959 0.8464 0.6040; neighbours 1 P at 1.52 Å, 1 Mo at 1.98 Å
O ×2 at 0.7123 0.4816 0.4808; neighbours 2 Mo at 1.81–1.94 Å
O ×2 at 0.6235 0.6974 0.8367; neighbours 1 P at 1.50 Å, 1 Mo at 2.09 Å
O ×2 at 0.2655 0.6714 0.3537; neighbours 1 P at 1.56 Å, 1 Mo at 2.01 Å, 1 Li at 2.18 Å
O ×2 at 0.9308 0.3137 0.8770; neighbours 1 P at 1.49 Å, 2 Li at 1.90–2.12 Å
O ×2 at 0.8847 0.3110 0.3846; neighbours 1 P at 1.50 Å, 1 Mo at 2.06 Å
O ×2 at 0.8189 0.5152 0.7609; neighbours 2 Mo at 1.83–1.85 Å
O ×2 at 0.5194 0.4206 0.8732; neighbours 1 Mo at 1.67 Å, 1 Li at 2.15 Å
O ×2 at 0.3949 0.7259 0.5254; neighbours 1 P at 1.54 Å, 1 Li at 2.02 Å, 1 Mo at 2.07 Å
O ×2 at 0.8673 0.8578 0.1357; neighbours 1 P at 1.54 Å, 1 Mo at 2.00 Å
O ×2 at 0.1987 0.9828 0.5375; neighbours 1 P at 1.57 Å, 1 Mo at 2.02 Å, 1 Li at 2.09 Å
O ×2 at 0.7362 0.4749 0.2600; neighbours 2 Mo at 1.81–1.92 Å
O ×2 at 0.6319 0.1443 0.6310; neighbours 1 P at 1.53 Å, 1 Mo at 1.98 Å
O ×2 at 0.5988 0.1567 0.1045; neighbours 1 P at 1.52 Å, 1 Mo at 1.99 Å
O ×2 at 0.3679 0.7338 0.7304; neighbours 1 P at 1.54 Å, 1 Li at 2.01 Å, 1 Mo at 2.07 Å
O ×2 at 0.3580 0.6413 0.9112; neighbours 1 P at 1.56 Å, 1 Mo at 2.06 Å, 1 Li at 2.12 Å
O ×2 at 0.4310 0.0738 0.4054; neighbours 1 Mo at 1.68 Å, 1 Li at 2.09 Å
O ×2 at 0.5436 0.9323 0.1544; neighbours 1 P at 1.53 Å, 1 Li at 2.16 Å, 1 Mo at 2.17 Å
O ×2 at 0.6974 0.9858 0.9632; neighbours 1 P at 1.56 Å, 1 Mo at 2.02 Å, 1 Li at 2.17 Å
O ×2 at 0.9175 0.7274 0.7677; neighbours 1 P at 1.54 Å, 1 Mo at 2.06 Å, 1 Li at 2.09 Å
O ×2 at 0.7353 0.5425 0.9761; neighbours 2 Mo at 1.84–1.88 Å
O ×2 at 0.9569 0.0677 0.6541; neighbours 1 P at 1.53 Å, 1 Li at 2.16 Å, 1 Mo at 2.19 Å
O ×2 at 0.7686 0.6714 0.1492; neighbours 1 P at 1.56 Å, 1 Mo at 2.03 Å, 1 Li at 2.13 Å
O ×2 at 0.9886 0.5756 0.4019; neighbours 1 Mo at 1.68 Å, 1 Li at 2.15 Å
O ×2 at 0.7702 0.0257 0.2750; neighbours 1 P at 1.57 Å, 1 Mo at 2.03 Å, 1 Li at 2.04 Å
O ×2 at 0.2967 0.8312 0.1413; neighbours 1 P at 1.50 Å, 2 Li at 1.90–1.93 Å
Volume 306.3 Å³ per formula unit, formation energy -2.341 eV/atom

---

LiSm2Ir
Space group Fm-3m (No. 225), 16 atoms in the conventional cell
Cell: a = 7.008 Å
Li ×4 at 0.0000 0.5000 0.5000; neighbours 8 Sm at 3.03 Å
Sm ×8 at 0.7500 0.7500 0.2500; neighbours 4 Li at 3.03 Å, 4 Ir at 3.03 Å, 6 Sm at 3.50 Å
Ir ×4 at 0.5000 0.5000 0.5000; neighbours 8 Sm at 3.03 Å
Volume 86.0 Å³ per formula unit, formation energy -0.437 eV/atom

---

Ba6Mg23
Space group Fm-3m (No. 225), 116 atoms in the conventional cell
Cell: a = 15.127 Å
Ba ×24 at 0.0000 0.5000 0.7886; neighbours 13 Mg at 3.63–4.36 Å, 4 Ba at 4.52 Å
Mg ×32 at 0.1228 0.1228 0.8772; neighbours 7 Mg at 3.22–3.29 Å, 3 Ba at 3.63 Å
Mg ×32 at 0.8232 0.3232 0.8232; neighbours 9 Mg at 3.10–3.24 Å, 3 Ba at 3.82 Å
Mg ×24 at 0.0000 0.2500 0.7500; neighbours 8 Mg at 3.10–3.29 Å, 4 Ba at 3.83 Å
Mg ×4 at 0.0000 0.0000 0.0000; neighbours 8 Mg at 3.22 Å, 6 Ba at 4.36 Å
Volume 865.3 Å³ per formula unit, formation energy -0.094 eV/atom

---

RbDyMo2O8
Space group Pbcn (No. 60), 48 atoms in the conventional cell
Cell: a = 5.070 Å, b = 18.872 Å, c = 7.980 Å
Rb ×4 at 0.5000 0.2276 0.7500; neighbours 10 O at 2.80–3.67 Å
Dy ×4 at 0.5000 0.9951 0.7500; neighbours 8 O at 2.28–2.50 Å
Mo ×8 at 0.5235 0.5975 0.5130; neighbours 6 O at 1.72–2.74 Å
O ×8 at 0.6027 0.6820 0.9796; neighbours 1 Mo at 1.72 Å, 3 Rb at 2.80–3.67 Å
O ×8 at 0.7685 0.9037 0.8358; neighbours 1 Mo at 1.76 Å, 1 Dy at 2.30 Å, 1 Rb at 3.59 Å
O ×8 at 0.7509 0.9668 0.5037; neighbours 2 Mo at 1.84–2.72 Å, 2 Dy at 2.40–2.50 Å
O ×8 at 0.7413 0.5903 0.6879; neighbours 2 Mo at 1.78–2.74 Å, 1 Dy at 2.28 Å, 1 Rb at 2.95 Å
Volume 190.9 Å³ per formula unit, formation energy -2.562 eV/atom